# Crystal structure (computed, from a machine-learned potential, ±0.03 eV per atom)

### Li2VBO4
Space group Pc (No. 7), 16 atoms in the conventional cell
Cell: a = 4.607 Å, b = 5.107 Å, c = 7.678 Å, β = 126.81 °
Li ×2; neighbours 4 O at 1.89–2.06 Å
Li ×2; neighbours 4 O at 1.85–2.00 Å
V ×2; neighbours 5 O at 1.86–2.70 Å
B ×2; neighbours 4 O at 1.48–1.50 Å
O ×2; neighbours 1 B at 1.49 Å, 1 V at 1.90 Å, 2 Li at 1.93–2.06 Å
O ×2; neighbours 1 B at 1.49 Å, 1 V at 1.89 Å, 2 Li at 1.92–1.95 Å
O ×2; neighbours 1 B at 1.48 Å, 2 Li at 1.85–1.89 Å, 1 V at 1.86 Å
O ×2; neighbours 1 B at 1.50 Å, 2 V at 1.96–2.70 Å, 2 Li at 2.00–2.05 Å
Volume 72.3 Å³ per formula unit, formation energy -19.85 eV per formula unit